## MgJ4Rh, J = La, Ce, Pr, Nd, Sm, Gd, Tb, Dy, Ho, Er, Tm and Lu, space group F-43m (No. 216) (calculated, ±1.2 kcal/mol per atom)

| compound | a (Å) | J–Rh distance (Å) | energy of formation (kcal/mol) |
| --- | --- | --- | --- |
| MgLa4Rh | 14.334 | 2.94 | -43 |
| MgCe4Rh | 14.045 | 2.88 | -43 |
| MgPr4Rh | 14.014 | 2.87 | -46 |
| MgNd4Rh | 13.944 | 2.86 | -47 |
| MgSm4Rh | 13.834 | 2.83 | -48 |
| MgGd4Rh | 13.775 | 2.83 | -49 |
| MgTb4Rh | 13.670 | 2.81 | -51 |
| MgDy4Rh | 13.595 | 2.79 | -52 |
| MgHo4Rh | 13.546 | 2.78 | -54 |
| MgEr4Rh | 13.505 | 2.77 | -54 |
| MgTm4Rh | 13.470 | 2.76 | -54 |
| MgLu4Rh | 13.373 | 2.75 | -53 |

## MgG4Ru, G = La, Ce, Pr, Nd, Sm, Gd, Tb, Dy and Ho, space group F-43m (No. 216) (±0.05 eV/atom)

compound	a (Å)	volume per formula unit (Å³)	G–Ru distance (Å)	formation energy (eV/atom)
MgLa4Ru	14.288	182.3	2.87	-0.150
MgCe4Ru	13.959	170.0	2.81	-0.176
MgPr4Ru	13.975	170.6	2.81	-0.183
MgNd4Ru	13.910	168.2	2.79	-0.186
MgSm4Ru	13.809	164.6	2.78	-0.191
MgGd4Ru	13.758	162.8	2.78	-0.190
MgTb4Ru	13.656	159.2	2.76	-0.211
MgDy4Ru	13.584	156.6	2.75	-0.223
MgHo4Ru	13.534	155.0	2.74	-0.230

## MgZB5O10, Z = La, Ce, Pr, Nd, Sm, Eu, Gd, Tb, Dy, Ho and Er, space group P2_1/c (No. 14) (±0.03 eV per atom)

compound   a (Å)  b (Å)  c (Å)   β (°)  volume per formula unit (Å³)  formation energy (eV per formula unit)
MgLaB5O10  8.765  7.584  12.612  131.6  156.8                         -51.79
MgCeB5O10  8.718  7.574  12.539  131.4  155.3                         -51.73
MgPrB5O10  8.688  7.570  12.489  131.3  154.4                         -51.62
MgNdB5O10  8.659  7.568  12.445  131.2  153.5                         -51.65
MgSmB5O10  8.614  7.562  12.377  131.0  152.1                         -51.60
MgEuB5O10  8.602  7.559  12.356  131.0  151.7                         -50.68
MgGdB5O10  8.575  7.554  12.315  130.8  150.9                         -51.60
MgTbB5O10  8.542  7.551  12.273  130.6  150.2                         -51.66
MgDyB5O10  8.519  7.553  12.236  130.5  149.6                         -51.70
MgHoB5O10  8.488  7.551  12.192  130.3  149.0                         -51.72
MgErB5O10  8.460  7.550  12.153  130.1  148.4                         -51.73

## MgXPt, X = Ce, Pr, Nd, Sm and Gd, space group P-62m (No. 189) (±1.2 kcal/mol per atom)

| compound | a (Å) | c (Å) | formation energy from the elements (kcal/mol) |
| --- | --- | --- | --- |
| MgCePt | 7.504 | 4.088 | -60 |
| MgPrPt | 7.482 | 4.117 | -60 |
| MgNdPt | 7.459 | 4.097 | -61 |
| MgSmPt | 7.391 | 4.091 | -62 |
| MgGdPt | 7.352 | 4.078 | -62 |

## MgXS3, X = Ce, Tb, Dy, Ho and Tm, space group R-3 (No. 148) (±3 kJ/mol per atom)

compound  a (Å)  c (Å)   X–S distance (Å)  formation energy (kJ/mol)
MgCeS3    6.753  17.470  2.68              -837
MgTbS3    6.664  17.446  2.66              -746
MgDyS3    6.743  17.077  2.67              -751
MgHoS3    6.728  17.062  2.66              -750
MgTmS3    6.678  17.098  2.64              -748

## MgCu2L2O8, L = V, Mn, Fe, Co and Ni, space group P2_1/c (No. 14)

{"compound": "MgCu2V2O8", "a (Å)": "6.441", "b (Å)": "8.238", "c (Å)": "11.544", "β (°)": "90.2", "energy of formation (kJ/mol)": "-2558"}
{"compound": "MgCu2Mn2O8", "a (Å)": "6.355", "b (Å)": "8.171", "c (Å)": "11.501", "β (°)": "90.0", "energy of formation (kJ/mol)": "-1796"}
{"compound": "MgCu2Fe2O8", "a (Å)": "6.305", "b (Å)": "8.234", "c (Å)": "11.692", "β (°)": "92.4", "energy of formation (kJ/mol)": "-1447"}
{"compound": "MgCu2Co2O8", "a (Å)": "6.341", "b (Å)": "8.172", "c (Å)": "11.538", "β (°)": "91.4", "energy of formation (kJ/mol)": "-1164"}
{"compound": "MgCu2Ni2O8", "a (Å)": "6.280", "b (Å)": "8.103", "c (Å)": "11.613", "β (°)": "92.6", "energy of formation (kJ/mol)": "-924"}